## Crystal structures (computed, machine-learned potential, ±1.2 kcal/mol per atom)

CaSb2O4
Space group P1 (No. 1), 56 atoms in the conventional cell
Cell: a = 6.328 Å, b = 6.955 Å, c = 24.015 Å, α = 81.86 °, β = 83.29 °, γ = 64.03 °
Ca ×1 at 0.3569 0.3858 0.9670
Ca ×1 at 0.8046 0.4301 0.8768
Ca ×1 at 0.1342 0.0319 0.7221
Ca ×1 at 0.6337 0.0528 0.6230
Ca ×1 at 0.5349 0.7755 0.3547
Ca ×1 at 0.5885 0.5050 0.4890
Ca ×1 at 0.1766 0.6598 0.1279
Ca ×1 at 0.3311 0.2791 0.2545
Sb ×1 at 0.3990 0.9803 0.8728
Sb ×1 at 0.7970 0.6662 0.7433
Sb ×1 at 0.0015 0.8104 0.8801
Sb ×1 at 0.7829 0.9038 0.4794
Sb ×1 at 0.1315 0.5283 0.6221
Sb ×1 at 0.3863 0.4395 0.7884
Sb ×1 at 0.6651 0.5965 0.2128
Sb ×1 at 0.6022 0.5774 0.6215
Sb ×1 at 0.8341 0.2626 0.3407
Sb ×1 at 0.1417 0.1270 0.5336
Sb ×1 at 0.2953 0.3326 0.4121
Sb ×1 at 0.1506 0.2066 0.1196
Sb ×1 at 0.6857 0.1378 0.1272
Sb ×1 at 0.9927 0.8514 0.2654
Sb ×1 at 0.9139 0.1018 0.9828
Sb ×1 at 0.6358 0.7737 0.0482
O ×1 at 0.8073 0.1003 0.9059
O ×1 at 0.1633 0.9607 0.8257
O ×1 at 0.1799 0.2122 0.9154
O ×1 at 0.1499 0.7567 0.9499
O ×1 at 0.4904 0.1292 0.8055
O ×1 at 0.4706 0.8194 0.6705
O ×1 at 0.4059 0.5111 0.8624
O ×1 at 0.6721 0.8312 0.5539
O ×1 at 0.9131 0.8641 0.7017
O ×1 at 0.6155 0.0366 0.0053
O ×1 at 0.9704 0.4067 0.7034
O ×1 at 0.0473 0.5131 0.8008
O ×1 at 0.3560 0.5812 0.4052
O ×1 at 0.3547 0.6380 0.5686
O ×1 at 0.2362 0.2450 0.5923
O ×1 at 0.6032 0.4197 0.2830
O ×1 at 0.6147 0.8028 0.4382
O ×1 at 0.4235 0.3947 0.6633
O ×1 at 0.5270 0.2065 0.4717
O ×1 at 0.8150 0.2192 0.5584
O ×1 at 0.9318 0.4918 0.3299
O ×1 at 0.0039 0.4555 0.1958
O ×1 at 0.1002 0.0605 0.2924
O ×1 at 0.2675 0.3896 0.0713
O ×1 at 0.5328 0.4483 0.1733
O ×1 at 0.0390 0.3874 0.4727
O ×1 at 0.4131 0.1125 0.1714
O ×1 at 0.6739 0.9867 0.2950
O ×1 at 0.7053 0.4084 0.9695
O ×1 at 0.7899 0.8187 0.1084
O ×1 at 0.9288 0.9672 0.1862
O ×1 at 0.3223 0.9088 0.0880
Volume 117.4 Å³ per formula unit, formation energy -313 kcal/mol

---

Li3CoNi2O6
Space group C2/c (No. 15), 48 atoms in the conventional cell
Cell: a = 8.706 Å, b = 4.820 Å, c = 9.708 Å, β = 97.28 °
Li ×8 at 0.6695 0.8636 0.2512
Li ×4 at 0.5000 0.3593 0.2500
Co ×4 at 0.2500 0.7500 0.5000
Ni ×8 at 0.4164 0.2481 0.5001
O ×8 at 0.4203 0.0757 0.1102
O ×8 at 0.4037 0.4152 0.8973
O ×8 at 0.2537 0.4229 0.6104
Volume 101.0 Å³ per formula unit, formation energy -437 kcal/mol

---

HgMo6Se4S4
Space group P1 (No. 1), 15 atoms in the conventional cell
Cell: a = 6.585 Å, b = 6.586 Å, c = 6.659 Å, α = 91.71 °, β = 91.09 °, γ = 93.02 °
Hg ×1 at 0.9799 0.9994 0.0191
Mo ×1 at 0.7709 0.4436 0.5805
Mo ×1 at 0.4508 0.5831 0.7676
Mo ×1 at 0.5949 0.7835 0.4376
Mo ×1 at 0.2287 0.5535 0.4164
Mo ×1 at 0.5572 0.4172 0.2234
Mo ×1 at 0.4125 0.2148 0.5591
Se ×1 at 0.1212 0.3660 0.7454
Se ×1 at 0.3788 0.7466 0.1212
Se ×1 at 0.7875 0.7833 0.7635
Se ×1 at 0.2209 0.2170 0.2336
S ×1 at 0.2848 0.8617 0.6194
S ×1 at 0.8749 0.6212 0.2729
S ×1 at 0.6162 0.2717 0.8672
S ×1 at 0.7209 0.1374 0.3732
Volume 288.2 Å³ per formula unit, formation energy -207 kcal/mol

---

Li3Lu3Te2O12
Space group Ia-3d (No. 230), 160 atoms in the conventional cell
Cell: a = 12.091 Å
Li ×24 at 0.8750 0.5000 0.7500
Lu ×24 at 0.6250 0.5000 0.7500
Te ×16 at 0.0000 0.0000 0.0000
O ×96 at 0.1033 0.1955 0.2760
Volume 220.9 Å³ per formula unit, formation energy -1216 kcal/mol
Same arrangement of atoms: Mg3Sc2Si3O12, Ca3Ga2Si3O12, Y3Al3Ga2O12, Mn3Fe2Si3O12

---

Na4PdPtH4
Space group P4/mmm (No. 123), 10 atoms in the conventional cell
Cell: a = 3.541 Å, c = 11.047 Å
Na ×2 at 0.5000 0.5000 0.1414
Na ×2 at 0.0000 0.0000 0.6362
H ×2 at 0.5000 0.5000 0.3499
H ×2 at 0.0000 0.0000 0.8477
Pd ×1 at 0.0000 0.0000 0.0000
Pt ×1 at 0.5000 0.5000 0.5000
Volume 138.5 Å³ per formula unit, formation energy -62 kcal/mol

---

BaAl4O7
Space group Pnma (No. 62), 48 atoms in the conventional cell
Cell: a = 5.539 Å, b = 12.734 Å, c = 9.156 Å
Ba ×4 at 0.3696 0.2500 0.0477
Al ×8 at 0.8206 0.4246 0.1619
Al ×8 at 0.6298 0.6271 0.3142
O ×8 at 0.3356 0.5642 0.3103
O ×8 at 0.7555 0.3826 0.9875
O ×8 at 0.5940 0.3756 0.2747
O ×4 at 0.0528 0.7500 0.2512
Volume 161.4 Å³ per formula unit, formation energy -960 kcal/mol

---

RbInS2
Space group C2/c (No. 15), 64 atoms in the conventional cell
Cell: a = 11.018 Å, b = 11.018 Å, c = 15.510 Å, β = 100.24 °
Rb ×8 at 0.5349 0.1876 0.8877
Rb ×8 at 0.2158 0.0621 0.1132
In ×8 at 0.6018 0.8117 0.6596
In ×8 at 0.1469 0.0631 0.8407
S ×8 at 0.2599 0.1876 0.7504
S ×4 at 0.5000 0.4277 0.7500
S ×8 at 0.5469 0.3127 0.4389
S ×8 at 0.7034 0.9370 0.5624
S ×4 at 0.5000 0.0527 0.2500
Volume 115.8 Å³ per formula unit, formation energy -108 kcal/mol

---

DyNiSb
Space group F-43m (No. 216), 12 atoms in the conventional cell
Cell: a = 6.285 Å
Dy ×4 at 0.7500 0.2500 0.2500
Ni ×4 at 0.5000 0.5000 0.5000
Sb ×4 at 0.2500 0.7500 0.7500
Volume 62.1 Å³ per formula unit, formation energy -71 kcal/mol
Same arrangement of atoms: TmPtBi, ZrCrFe, DyNiBi, TiCuB

---

### K3Cu2H7
Space group I4/mmm (No. 139), 24 atoms in the conventional cell
Cell: a = 3.760 Å, c = 20.190 Å
K ×4 at 0.5000 0.5000 0.8200
K ×2 at 0.0000 0.0000 0.5000
Cu ×4 at 0.5000 0.5000 0.5894
H ×8 at 0.5000 0.0000 0.9128
H ×2 at 0.5000 0.5000 0.5000
H ×4 at 0.5000 0.5000 0.6743
Volume 142.7 Å³ per formula unit, formation energy 5 kcal/mol

---

### Ni5O7
Space group Cmcm (No. 63), 48 atoms in the conventional cell
Cell: a = 2.830 Å, b = 9.678 Å, c = 16.641 Å
Ni ×8 at 0.0000 0.2728 0.5810
Ni ×4 at 0.0000 0.0000 0.5000
Ni ×8 at 0.0000 0.4583 0.1536
O ×8 at 0.5000 0.1370 0.9600
O ×8 at 0.0000 0.1586 0.8241
O ×8 at 0.5000 0.4197 0.8902
O ×4 at 0.0000 0.4575 0.7500
Volume 113.9 Å³ per formula unit, formation energy −241 kcal/mol

---

### Nd6Si4S17
Space group P-1 (No. 2), 54 atoms in the conventional cell
Cell: a = 8.831 Å, b = 9.842 Å, c = 14.093 Å, α = 82.08 °, β = 87.15 °, γ = 89.47 °
Nd ×2 at 0.6302 0.9341 0.3243
Nd ×2 at 0.5513 0.2607 0.9991
Nd ×2 at 0.9159 0.9198 0.8339
Nd ×2 at 0.9819 0.2319 0.5391
Nd ×2 at 0.8943 0.6158 0.1838
Nd ×2 at 0.6694 0.5871 0.6587
Si ×2 at 0.2757 0.0584 0.3937
Si ×2 at 0.7700 0.5610 0.9017
Si ×2 at 0.2501 0.5020 0.5843
Si ×2 at 0.2500 0.0593 0.9225
S ×2 at 0.3549 0.5334 0.7090
S ×2 at 0.1050 0.2024 0.3444
S ×2 at 0.3016 0.9113 0.3000
S ×2 at 0.3838 0.2135 0.8378
S ×2 at 0.0379 0.1488 0.9523
S ×2 at 0.3224 0.4819 0.9551
S ×2 at 0.2977 0.3079 0.5406
S ×2 at 0.6582 0.9984 0.9424
S ×2 at 0.3089 0.6367 0.4602
S ×2 at 0.9941 0.6275 0.8856
S ×2 at 0.7432 0.1175 0.1498
S ×2 at 0.9878 0.5065 0.3774
S ×2 at 0.7516 0.3833 0.8319
S ×2 at 0.8164 0.0193 0.4672
S ×2 at 0.0692 0.1437 0.7212
S ×2 at 0.3673 0.2813 0.1672
S ×2 at 0.4857 0.1553 0.3961
Volume 605.9 Å³ per formula unit, formation energy −1075 kcal/mol

---

### AuSn3
Space group P6_3/m (No. 176), 8 atoms in the conventional cell
Cell: a = 7.306 Å, c = 4.193 Å
Sn ×6 at 0.3607 0.0745 0.7500
Au ×2 at 0.6667 0.3333 0.2500
Volume 96.9 Å³ per formula unit, formation energy 1 kcal/mol

---

### Ca2CuTa3BrO10
Space group P4/mmm (No. 123), 17 atoms in the conventional cell
Cell: a = 3.896 Å, c = 15.614 Å
Ca ×2 at 0.5000 0.5000 0.8562
Ta ×1 at 0.0000 0.0000 0.0000
Ta ×2 at 0.0000 0.0000 0.7318
Cu ×1 at 0.0000 0.0000 0.5000
Br ×1 at 0.5000 0.5000 0.5000
O ×2 at 0.5000 0.0000 0.0000
O ×2 at 0.0000 0.0000 0.8759
O ×4 at 0.5000 0.0000 0.7594
O ×2 at 0.0000 0.0000 0.6181
Volume 237.0 Å³ per formula unit, formation energy −1112 kcal/mol

---

### NaLiTe
Space group Pnma (No. 62), 12 atoms in the conventional cell
Cell: a = 7.615 Å, b = 4.556 Å, c = 8.246 Å
Na ×4 at 0.4854 0.7500 0.3137
Li ×4 at 0.6433 0.2500 0.0719
Te ×4 at 0.7741 0.2500 0.3929
Volume 71.5 Å³ per formula unit, formation energy −81 kcal/mol

---

### Mg14WFe
Space group P-6m2 (No. 187), 16 atoms in the conventional cell
Cell: a = 6.193 Å, c = 9.857 Å
Mg ×3 at 0.0013 0.5006 0.0000
Mg ×3 at 0.0020 0.5010 0.5000
Mg ×6 at 0.1577 0.8423 0.2516
Mg ×2 at 0.6667 0.3333 0.2499
Fe ×1 at 0.0000 0.0000 0.0000
W ×1 at 0.0000 0.0000 0.5000
Volume 327.4 Å³ per formula unit, formation energy 82 kcal/mol

---

### W4HO12
Space group I-42m (No. 121), 34 atoms in the conventional cell
Cell: a = 7.606 Å, c = 7.643 Å
H ×2 at 0.5000 0.5000 0.5000
W ×8 at 0.2280 0.7720 0.2772
O ×8 at 0.2400 0.7600 0.0047
O ×16 at 0.4952 0.7490 0.2360
Volume 221.0 Å³ per formula unit, formation energy −756 kcal/mol